## Relaxed crystal structures (computed, machine-learned potential, ±1.2 kcal/mol per atom)

### YRh2Ge2
Space group I4/mmm (No. 139), 10 atoms in the conventional cell
Cell: a = 4.086 Å, c = 10.212 Å
Y ×2; neighbours 10 Ge at 3.14–3.86 Å, 8 Rh at 3.27 Å, 4 Y at 4.09 Å
Ge ×4; neighbours 4 Rh at 2.43 Å, 1 Ge at 2.48 Å, 5 Y at 3.14–3.86 Å
Rh ×4; neighbours 4 Ge at 2.43 Å, 4 Rh at 2.89 Å, 4 Y at 3.27 Å
Volume 85.2 Å³ per formula unit, formation energy -111 kcal/mol
Same arrangement of atoms: EuIr2Si2, CeNi2Ge2, GdIr2Si2, LaNi2Si2

---

### Y2Rh3Ge5
Space group Ibam (No. 72), 40 atoms in the conventional cell
Cell: a = 9.995 Å, b = 11.802 Å, c = 5.889 Å
Y ×8; neighbours 10 Ge at 2.94–3.23 Å, 7 Rh at 3.10–3.50 Å, 4 Y at 4.02–4.35 Å
Ge ×8; neighbours 3 Rh at 2.36–2.49 Å, 2 Ge at 2.64 Å, 4 Y at 2.94–3.23 Å
Ge ×8; neighbours 3 Rh at 2.44–2.60 Å, 2 Ge at 2.64 Å, 4 Y at 3.22–3.23 Å
Ge ×4; neighbours 4 Rh at 2.47 Å, 4 Y at 3.16 Å
Rh ×8; neighbours 5 Ge at 2.36–2.47 Å, 5 Y at 3.10–3.50 Å
Rh ×4; neighbours 6 Ge at 2.49–2.60 Å, 2 Rh at 2.94 Å, 4 Y at 3.47 Å
Volume 173.6 Å³ per formula unit, formation energy -197 kcal/mol

---

### Yb5Rh4Ge10
Space group P4/mbm (No. 127), 38 atoms in the conventional cell
Cell: a = 12.868 Å, c = 4.261 Å
Yb ×2; neighbours 12 Ge at 2.94–3.31 Å, 4 Rh at 3.17 Å, 2 Yb at 4.26 Å
Yb ×4; neighbours 8 Ge at 2.89–3.08 Å, 4 Rh at 3.08 Å, 5 Yb at 3.79–4.26 Å
Yb ×4; neighbours 10 Ge at 3.21–3.31 Å, 4 Rh at 3.30 Å, 6 Yb at 3.79–4.26 Å
Ge ×4; neighbours 1 Ge at 2.45 Å, 2 Rh at 2.48 Å, 6 Yb at 2.89–3.21 Å
Ge ×8; neighbours 2 Rh at 2.43–2.53 Å, 1 Ge at 2.52 Å, 5 Yb at 3.02–3.31 Å
Ge ×8; neighbours 2 Rh at 2.42 Å, 2 Ge at 2.88 Å, 4 Yb at 2.94–3.31 Å
Rh ×8; neighbours 5 Ge at 2.42–2.53 Å, 5 Yb at 3.08–3.30 Å
Volume 352.8 Å³ per formula unit, formation energy -313 kcal/mol
Same arrangement of atoms: Ho5Ir4Ge10, Tb5Ir4Ge10, Dy5Ir4Ge10, Sc5Ir4Si10

---

### ZrRhGe2
Space group Pbam (No. 55), 48 atoms in the conventional cell
Cell: a = 9.276 Å, b = 10.426 Å, c = 8.001 Å
Zr ×8; neighbours 8 Ge at 2.74–2.99 Å, 4 Rh at 3.06–3.21 Å, 5 Zr at 3.32–4.11 Å
Zr ×4; neighbours 7 Ge at 2.78–2.97 Å, 6 Rh at 3.10–3.23 Å, 4 Zr at 3.43 Å
Ge ×8; neighbours 1 Ge at 2.44 Å, 3 Rh at 2.51–2.57 Å, 3 Zr at 2.78–2.99 Å
Ge ×4; neighbours 2 Rh at 2.46 Å, 1 Ge at 2.48 Å, 4 Zr at 2.91–2.93 Å
Ge ×4; neighbours 2 Rh at 2.49 Å, 1 Ge at 2.52 Å, 6 Zr at 2.83–2.85 Å
Ge ×4; neighbours 4 Rh at 2.57–2.60 Å, 2 Zr at 2.78 Å
Ge ×4; neighbours 4 Rh at 2.57–2.59 Å, 5 Zr at 2.74–2.97 Å
Rh ×8; neighbours 6 Ge at 2.46–2.60 Å, 1 Rh at 2.79 Å, 5 Zr at 3.06–3.23 Å
Rh ×4; neighbours 6 Ge at 2.52–2.57 Å, 2 Rh at 2.79 Å, 4 Zr at 3.09–3.14 Å
Volume 64.5 Å³ per formula unit, formation energy -74 kcal/mol

---

### RuGe
Space group P2_13 (No. 198), 8 atoms in the conventional cell
Cell: a = 4.833 Å
Ge ×4; neighbours 7 Ru at 2.44–2.78 Å
Ru ×4; neighbours 7 Ge at 2.44–2.78 Å, 6 Ru at 2.96 Å
Volume 28.2 Å³ per formula unit, formation energy -15 kcal/mol
Same arrangement of atoms: FeGe, OsSi, CrGe, MnGe

---

### Ru2Ge3
Space group P-4c2 (No. 116), 20 atoms in the conventional cell
Cell: a = 5.710 Å, c = 9.222 Å
Ge ×4; neighbours 5 Ru at 2.41–2.70 Å, 3 Ge at 2.80–2.88 Å
Ge ×8; neighbours 5 Ru at 2.38–3.07 Å, 1 Ge at 2.88 Å
Ru ×4; neighbours 8 Ge at 2.41–3.07 Å, 4 Ru at 3.08 Å
Ru ×2; neighbours 8 Ge at 2.48–2.70 Å, 4 Ru at 3.08 Å
Ru ×2; neighbours 6 Ge at 2.38–2.64 Å, 4 Ru at 3.08 Å
Volume 75.2 Å³ per formula unit, formation energy -43 kcal/mol

---

## Relaxed crystal structures (±0.05 eV per atom)

Sc4Ru7Ge6
Space group Im-3m (No. 229), 34 atoms in the conventional cell
Cell: a = 8.079 Å
Sc ×8 at 0.7500 0.7500 0.2500; neighbours 8 Ru at 2.86–3.50 Å, 6 Ge at 2.90 Å, 6 Sc at 4.04 Å
Ge ×12 at 0.0000 0.0000 0.6913; neighbours 5 Ru at 2.49–2.54 Å, 4 Sc at 2.90 Å
Ru ×12 at 0.0000 0.5000 0.2500; neighbours 4 Ge at 2.54 Å, 4 Ru at 2.86 Å, 4 Sc at 2.86 Å
Ru ×2 at 0.5000 0.5000 0.5000; neighbours 6 Ge at 2.49 Å, 8 Sc at 3.50 Å
Volume 263.7 Å³ per formula unit, formation energy -10.94 eV per formula unit

ScRuGe2
Space group Pbam (No. 55), 48 atoms in the conventional cell
Cell: a = 9.252 Å, b = 10.309 Å, c = 8.102 Å
Sc ×8 at 0.3237 0.4501 0.7441; neighbours 8 Ge at 2.70–3.00 Å, 4 Ru at 3.04–3.11 Å, 5 Sc at 3.40–4.15 Å
Sc ×4 at 0.3365 0.1770 0.5000; neighbours 7 Ge at 2.80–2.95 Å, 6 Ru at 3.09–3.21 Å, 4 Sc at 3.40–3.44 Å
Ge ×8 at 0.3391 0.1799 0.8459; neighbours 1 Ge at 2.50 Å, 3 Ru at 2.51–2.58 Å, 3 Sc at 2.80–2.93 Å
Ge ×4 at 0.0362 0.1180 0.0000; neighbours 2 Ru at 2.42 Å, 1 Ge at 2.52 Å, 4 Sc at 2.94–3.00 Å
Ge ×4 at 0.0367 0.1160 0.5000; neighbours 2 Ru at 2.42 Å, 1 Ge at 2.49 Å, 6 Sc at 2.83–2.92 Å
Ge ×4 at 0.1305 0.4027 0.0000; neighbours 4 Ru at 2.59–2.69 Å, 2 Sc at 2.78 Å
Ge ×4 at 0.1335 0.3977 0.5000; neighbours 4 Ru at 2.57–2.65 Å, 5 Sc at 2.70–2.95 Å
Ru ×8 at 0.0879 0.2365 0.7491; neighbours 6 Ge at 2.42–2.69 Å, 1 Ru at 2.84 Å, 5 Sc at 3.06–3.21 Å
Ru ×4 at 0.0000 0.5000 0.7455; neighbours 6 Ge at 2.51–2.59 Å, 2 Ru at 2.84 Å, 4 Sc at 3.04–3.09 Å
Volume 64.4 Å³ per formula unit, formation energy -2.80 eV per formula unit

Sm2RuGe2
Space group C2/m (No. 12), 20 atoms in the conventional cell
Cell: a = 10.860 Å, b = 4.294 Å, c = 10.340 Å, β = 118.86 °
Sm ×4 at 0.3137 0.0000 0.8917; neighbours 6 Ge at 2.95–3.25 Å, 2 Ru at 3.35 Å, 9 Sm at 3.56–4.29 Å
Sm ×4 at 0.9986 0.5000 0.3256; neighbours 7 Ge at 2.97–3.43 Å, 4 Ru at 3.10–3.23 Å, 7 Sm at 3.59–4.29 Å
Ge ×4 at 0.0070 0.0000 0.8751; neighbours 1 Ru at 2.60 Å, 1 Ge at 2.66 Å, 7 Sm at 2.97–3.25 Å
Ge ×4 at 0.8506 0.0000 0.4334; neighbours 3 Ru at 2.45–2.50 Å, 1 Ge at 2.85 Å, 6 Sm at 2.95–3.43 Å
Ru ×4 at 0.7263 0.5000 0.3749; neighbours 4 Ge at 2.45–2.60 Å, 6 Sm at 3.10–3.35 Å, 2 Ru at 3.21 Å
Volume 105.6 Å³ per formula unit, formation energy -4.22 eV per formula unit

SmRuGe
Space group P4/nmm (No. 129), 6 atoms in the conventional cell, origin choice 2
Cell: a = 4.265 Å, c = 6.648 Å
Sm ×2 at 0.2500 0.2500 0.3137; neighbours 4 Ru at 2.98 Å, 6 Ge at 3.11–3.41 Å, 8 Sm at 3.90–4.26 Å
Ge ×2 at 0.2500 0.2500 0.8013; neighbours 4 Ru at 2.51 Å, 6 Sm at 3.11–3.41 Å
Ru ×2 at 0.2500 0.7500 0.0000; neighbours 4 Ge at 2.51 Å, 4 Sm at 2.98 Å, 4 Ru at 3.02 Å
Volume 60.5 Å³ per formula unit, formation energy -2.22 eV per formula unit

Sm3Ru2Ge2
Space group Pbcm (No. 57), 28 atoms in the conventional cell
Cell: a = 5.612 Å, b = 7.764 Å, c = 13.506 Å
Sm ×8 at 0.1515 0.9020 0.5981; neighbours 4 Ru at 2.85–3.09 Å, 5 Ge at 3.06–3.44 Å, 8 Sm at 3.50–4.24 Å
Sm ×4 at 0.6270 0.7621 0.7500; neighbours 4 Ru at 3.00–3.17 Å, 5 Ge at 3.02–3.38 Å, 8 Sm at 3.54–4.14 Å
Ge ×4 at 0.1315 0.6104 0.7500; neighbours 2 Ru at 2.56 Å, 7 Sm at 3.02–3.07 Å
Ge ×4 at 0.6259 0.7500 0.5000; neighbours 4 Ru at 2.52–2.58 Å, 8 Sm at 3.20–3.44 Å
Ru ×8 at 0.3570 0.5324 0.5914; neighbours 3 Ge at 2.52–2.58 Å, 6 Sm at 2.85–3.17 Å, 1 Ru at 2.99 Å
Volume 147.1 Å³ per formula unit, formation energy -4.96 eV per formula unit

Sm2Ru3Ge5
Space group Ibam (No. 72), 40 atoms in the conventional cell
Cell: a = 9.858 Å, b = 12.388 Å, c = 5.760 Å
Sm ×8 at 0.2311 0.3621 0.5000; neighbours 10 Ge at 2.96–3.43 Å, 7 Ru at 3.18–3.78 Å, 4 Sm at 4.02–4.47 Å
Ge ×8 at 0.3259 0.4110 0.0000; neighbours 3 Ru at 2.42–2.50 Å, 2 Ge at 2.68 Å, 4 Sm at 2.96–3.43 Å
Ge ×8 at 0.5000 0.7081 0.7500; neighbours 3 Ru at 2.47–2.58 Å, 4 Ge at 2.68–2.88 Å, 4 Sm at 3.14–3.30 Å
Ge ×4 at 0.0000 0.5000 0.7500; neighbours 4 Ru at 2.49 Å, 2 Ge at 2.88 Å, 4 Sm at 3.19 Å
Ru ×8 at 0.5916 0.8533 0.5000; neighbours 5 Ge at 2.42–2.49 Å, 5 Sm at 3.18–3.78 Å, 2 Ru at 3.40 Å
Ru ×4 at 0.5000 0.5000 0.7500; neighbours 6 Ge at 2.50–2.58 Å, 2 Ru at 2.88 Å, 4 Sm at 3.47 Å
Volume 175.9 Å³ per formula unit, formation energy -7.05 eV per formula unit

SrRu2Ge2
Space group I4/mmm (No. 139), 10 atoms in the conventional cell
Cell: a = 4.295 Å, c = 10.253 Å
Sr ×2 at 0.5000 0.5000 0.5000; neighbours 8 Ru at 3.34 Å, 10 Ge at 3.36–3.70 Å, 4 Sr at 4.30 Å
Ge ×4 at 0.0000 0.0000 0.6395; neighbours 4 Ru at 2.43 Å, 1 Ge at 2.86 Å, 5 Sr at 3.36–3.70 Å
Ru ×4 at 0.5000 0.0000 0.7500; neighbours 4 Ge at 2.43 Å, 4 Ru at 3.04 Å, 4 Sr at 3.34 Å
Volume 94.6 Å³ per formula unit, formation energy -2.47 eV per formula unit

TaRu2Ge
Space group I4/mmm (No. 139), 8 atoms in the conventional cell
Cell: a = 4.142 Å, c = 6.756 Å
Ta ×2 at 0.5000 0.5000 0.5000; neighbours 8 Ru at 2.67 Å, 6 Ge at 2.93–3.38 Å, 4 Ta at 4.14 Å
Ge ×2 at 0.5000 0.5000 0.0000; neighbours 8 Ru at 2.67 Å, 6 Ta at 2.93–3.38 Å
Ru ×4 at 0.0000 0.5000 0.2500; neighbours 4 Ge at 2.67 Å, 4 Ta at 2.67 Å, 6 Ru at 2.93–3.38 Å
Volume 57.9 Å³ per formula unit, formation energy -1.69 eV per formula unit